# Relaxed crystal structures (computed, ±0.05 eV/atom)

NiH12S2O9
Space group Pc (No. 7), 96 atoms in the conventional cell
Cell: a = 7.181 Å, b = 11.868 Å, c = 15.450 Å, β = 107.89 °
Ni ×2 at 0.4988 0.2508 0.0002
Ni ×2 at 0.0014 0.2516 0.5000
H ×2 at 0.8195 0.1945 0.9276
H ×2 at 0.1779 0.6928 0.5725
H ×2 at 0.6596 0.3830 0.5003
H ×2 at 0.3430 0.8806 0.9996
H ×2 at 0.4050 0.1208 0.9086
H ×2 at 0.5890 0.6208 0.5936
H ×2 at 0.0609 0.4213 0.5433
H ×2 at 0.9407 0.9189 0.9568
H ×2 at 0.6633 0.2069 0.7028
H ×2 at 0.3378 0.7074 0.7968
H ×2 at 0.4023 0.2759 0.3425
H ×2 at 0.6006 0.7761 0.1567
H ×2 at 0.8312 0.0435 0.6462
H ×2 at 0.1685 0.5439 0.8527
H ×2 at 0.1971 0.5000 0.3889
H ×2 at 0.8047 0.0011 0.1104
H ×2 at 0.6602 0.7906 0.9694
H ×2 at 0.3424 0.2929 0.5305
H ×2 at 0.8468 0.7679 0.5587
H ×2 at 0.1505 0.2697 0.9414
H ×2 at 0.9869 0.9229 0.0077
H ×2 at 0.0174 0.4251 0.4923
H ×2 at 0.6068 0.6719 0.6241
H ×2 at 0.3912 0.1709 0.8772
S ×2 at 0.7119 0.5212 0.8088
S ×2 at 0.2879 0.0236 0.6918
S ×2 at 0.4937 0.4256 0.7698
S ×2 at 0.5054 0.9275 0.7299
O ×2 at 0.8770 0.1971 0.8739
O ×2 at 0.1204 0.6957 0.6262
O ×2 at 0.6113 0.4582 0.5192
O ×2 at 0.3911 0.9558 0.9807
O ×2 at 0.4603 0.3476 0.8367
O ×2 at 0.5363 0.8493 0.6625
O ×2 at 0.7442 0.2046 0.0071
O ×2 at 0.2532 0.7024 0.4930
O ×2 at 0.7453 0.2755 0.4809
O ×2 at 0.2572 0.7731 0.0191
O ×2 at 0.5293 0.9277 0.9445
O ×2 at 0.4739 0.4298 0.5558
O ×2 at 0.1212 0.5904 0.6557
O ×2 at 0.8785 0.0915 0.8455
O ×2 at 0.9442 0.7631 0.7951
O ×2 at 0.0536 0.2634 0.7042
O ×2 at 0.9964 0.6468 0.2217
O ×2 at 0.0042 0.1467 0.2784
Volume 313.3 Å³ per formula unit, formation energy -0.244 eV/atom

CrRh2Ga
Space group Cm (No. 8), 8 atoms in the conventional cell
Cell: a = 9.044 Å, b = 2.841 Å, c = 4.387 Å, β = 106.33 °
Cr ×2 at 0.0011 0.0000 0.9486
Ga ×2 at 0.7502 0.0000 0.3023
Rh ×2 at 0.7565 0.5000 0.8077
Rh ×2 at 0.9920 0.5000 0.4413
Volume 54.1 Å³ per formula unit, formation energy -0.330 eV/atom

# Relaxed crystal structure (±0.03 eV/atom)

### NaPr9Si6S2O24
Space group Pc (No. 7), 84 atoms in the conventional cell
Cell: a = 9.759 Å, b = 6.875 Å, c = 19.520 Å, β = 119.94 °
Na ×2 at 0.3353 0.7558 0.3344
Pr ×2 at 0.2464 0.9916 0.1256
Pr ×2 at 0.6653 0.7458 0.1661
Pr ×2 at 0.6680 0.2475 0.1670
Pr ×2 at 0.0047 0.9945 0.3769
Pr ×2 at 0.2421 0.5005 0.4975
Pr ×2 at 0.7495 0.0030 0.9976
Pr ×2 at 0.0053 0.4985 0.1245
Pr ×2 at 0.3327 0.2453 0.3332
Pr ×2 at 0.7505 0.5042 0.3786
Si ×2 at 0.6259 0.0025 0.2973
Si ×2 at 0.4055 0.0003 0.0157
Si ×2 at 0.0327 0.4965 0.3089
Si ×2 at 0.9690 0.9977 0.1872
Si ×2 at 0.5848 0.4986 0.4834
Si ×2 at 0.3819 0.4942 0.2072
S ×2 at 0.0077 0.7569 0.5056
S ×2 at 0.9925 0.7504 0.9947
O ×2 at 0.3630 0.8090 0.0518
O ×2 at 0.3651 0.1904 0.0528
O ×2 at 0.5030 0.4941 0.1728
O ×2 at 0.5260 0.9915 0.2003
O ×2 at 0.7370 0.1950 0.3144
O ×2 at 0.7437 0.8141 0.3221
O ×2 at 0.5999 0.9984 0.0627
O ×2 at 0.8430 0.4974 0.2482
O ×2 at 0.6557 0.5025 0.0785
O ×2 at 0.8745 0.9887 0.2371
O ×2 at 0.0977 0.2995 0.3625
O ×2 at 0.0773 0.6702 0.3726
O ×2 at 0.8984 0.8115 0.1273
O ×2 at 0.8940 0.1922 0.1324
O ×2 at 0.1292 0.5054 0.2615
O ×2 at 0.3194 0.0015 0.4213
O ×2 at 0.1577 0.0007 0.2385
O ×2 at 0.3936 0.5014 0.4361
O ×2 at 0.2541 0.6673 0.1650
O ×2 at 0.2751 0.2973 0.1871
O ×2 at 0.4765 0.5062 0.3027
O ×2 at 0.5231 0.0067 0.3403
O ×2 at 0.6311 0.3051 0.4508
O ×2 at 0.6617 0.6770 0.4598
Volume 567.4 Å³ per formula unit, formation energy -3.497 eV/atom